Relaxed crystal structures (calculated, ±0.05 eV/atom)

FeHfN2
Space group P6_3/mmc (No. 194), 8 atoms in the conventional cell
Cell: a = 3.085 Å, c = 9.458 Å
Hf ×2 at 0.6667 0.3333 0.2500
Fe ×2 at 0.0000 0.0000 0.0000
N ×4 at 0.6667 0.3333 0.8899
Volume 39.0 Å³ per formula unit, formation energy -0.721 eV/atom

SrNdFeHfO6
Space group F-43m (No. 216), 40 atoms in the conventional cell
Cell: a = 7.977 Å
Sr ×4 at 0.7500 0.7500 0.2500
Nd ×4 at 0.2500 0.7500 0.2500
Hf ×4 at 0.0000 0.5000 0.5000
Fe ×4 at 0.5000 0.0000 0.0000
O ×24 at 0.7460 0.5000 0.5000
Volume 126.9 Å³ per formula unit, formation energy -3.112 eV/atom

FeHfO3
Space group Pnma (No. 62), 20 atoms in the conventional cell
Cell: a = 5.437 Å, b = 7.783 Å, c = 5.361 Å
Hf ×4 at 0.5000 0.5000 0.5000
Fe ×4 at 0.9619 0.2500 0.4906
O ×4 at 0.4156 0.7500 0.6226
O ×8 at 0.1713 0.0677 0.6666
Volume 56.7 Å³ per formula unit, formation energy -2.796 eV/atom

FeHfO3
Space group Pnma (No. 62), 20 atoms in the conventional cell
Cell: a = 5.293 Å, b = 8.610 Å, c = 4.942 Å
Hf ×4 at 0.4418 0.2500 0.0436
Fe ×4 at 0.0000 0.5000 0.0000
O ×4 at 0.8997 0.7500 0.1704
O ×8 at 0.7142 0.0985 0.1959
Volume 56.3 Å³ per formula unit, formation energy -2.780 eV/atom